## Crystal structures of KSmEuSbO6 (computed, machine-learned potential, ±7 meV/atom)

A) P4_2, 139.9 Å³ per formula unit, relative energy 0 meV/atom
   K: 12 O at 2.64–3.51 Å
   Sm: 6 O at 2.24–2.36 Å
   Eu: 8 O at 2.30–2.76 Å
   Sb: 6 O at 1.97–2.04 Å
   O: 1 Sb at 1.97–2.04 Å, 1 Sm at 2.24–2.36 Å, 1 to 2 Eu at 2.30–2.76 Å, 2 K at 2.64–3.51 Å

B) F-43m, 143.5 Å³ per formula unit, relative energy 206 meV/atom
   K: 12 O at 2.94 Å
   Sm: 6 O at 2.20 Å
   Eu: 12 O at 2.94 Å
   Sb: 6 O at 1.95 Å
   O: 1 Sb at 1.95 Å, 1 Sm at 2.20 Å, 2 Eu at 2.94 Å, 2 K at 2.94 Å


## Crystal structures of EuZnSn (±0.5 kcal/mol)

A) C2/m, 74.8 Å³ per formula unit, relative energy 4.1 kcal/mol; a = 11.190 Å, b = 4.722 Å, c = 7.732 Å, β = 132.9 °
   Eu (0.956, 0.500, 0.706): 6 Zn at 3.22–3.52 Å, 6 Sn at 3.29–3.51 Å, 6 Eu at 3.92–4.72 Å
   Zn (0.652, 0.500, 0.093): 1 Zn at 2.64 Å, 3 Sn at 2.78–2.97 Å, 6 Eu at 3.22–3.52 Å
   Sn (0.830, 0.000, 0.273): 3 Zn at 2.78–2.97 Å, 1 Sn at 2.93 Å, 6 Eu at 3.29–3.51 Å
B) Pnma, 74.3 Å³ per formula unit, relative energy 0.0 kcal/mol; a = 7.807 Å, b = 4.732 Å, c = 8.047 Å
   Eu (0.497, 0.750, 0.208): 6 Zn at 3.20–3.62 Å, 6 Sn at 3.30–3.47 Å, 6 Eu at 3.96–4.73 Å
   Zn (0.323, 0.250, 0.417): 4 Sn at 2.76–2.99 Å, 6 Eu at 3.20–3.62 Å
   Sn (0.294, 0.750, 0.592): 4 Zn at 2.76–2.99 Å, 6 Eu at 3.30–3.47 Å


## Crystal structures of EuZn2Sn2 (±7 meV/atom)

a) P4/nmm, 117.2 Å³ per formula unit, energy above the lowest 1 meV/atom; a = 4.568 Å, c = 11.231 Å; origin choice 2
   Eu (0.250, 0.250, 0.244): 8 Sn at 3.47–3.67 Å, 8 Zn at 3.49–3.57 Å, 4 Eu at 4.57 Å
   Zn (0.750, 0.250, 0.000): 4 Sn at 2.73 Å, 4 Eu at 3.57 Å
   Zn (0.750, 0.750, 0.361): 5 Sn at 2.57–2.76 Å, 4 Eu at 3.49 Å
   Sn (0.250, 0.750, 0.500): 4 Zn at 2.76 Å, 4 Sn at 3.23 Å, 4 Eu at 3.67 Å
   Sn (0.750, 0.750, 0.133): 5 Zn at 2.57–2.73 Å, 4 Eu at 3.47 Å

b) P2_1/m, 117.0 Å³ per formula unit, energy above the lowest 0 meV/atom; a = 4.591 Å, b = 4.541 Å, c = 11.223 Å, β = 90.7 °
   Eu (0.236, 0.250, 0.246): 8 Sn at 3.42–3.67 Å, 8 Zn at 3.43–3.77 Å, 4 Eu at 4.54–4.59 Å
   Zn (0.754, 0.750, 0.361): 5 Sn at 2.57–2.78 Å, 4 Eu at 3.43–3.52 Å
   Zn (0.785, 0.250, 0.999): 4 Sn at 2.71–2.75 Å, 2 Zn at 3.01 Å, 4 Eu at 3.44–3.77 Å
   Sn (0.714, 0.750, 0.132): 5 Zn at 2.57–2.75 Å, 4 Eu at 3.42–3.53 Å
   Sn (0.745, 0.250, 0.501): 4 Zn at 2.76–2.78 Å, 4 Sn at 3.20–3.26 Å, 4 Eu at 3.64–3.67 Å


## Relaxed crystal structures (±5 kJ/mol per atom)

### EuZnSn
Space group C2/m (No. 12), 12 atoms in the conventional cell
Cell: a = 11.190 Å, b = 4.722 Å, c = 7.732 Å, β = 132.92 °
Eu ×4 at 0.9560 0.5000 0.7059; neighbours 6 Zn at 3.22–3.52 Å, 6 Sn at 3.29–3.51 Å, 6 Eu at 3.92–4.72 Å
Zn ×4 at 0.6517 0.5000 0.0927; neighbours 1 Zn at 2.64 Å, 3 Sn at 2.78–2.97 Å, 6 Eu at 3.22–3.52 Å
Sn ×4 at 0.8301 0.0000 0.2734; neighbours 3 Zn at 2.78–2.97 Å, 1 Sn at 2.93 Å, 6 Eu at 3.29–3.51 Å
Volume 74.8 Å³ per formula unit, formation energy -169 kJ/mol

---

### Li3Co2Si2O8
Space group C2 (No. 5), 30 atoms in the conventional cell
Cell: a = 7.357 Å, b = 7.431 Å, c = 6.201 Å, β = 91.50 °
Li ×4 at 0.6801 0.4992 0.7593; neighbours 4 O at 1.88–2.05 Å
Li ×2 at 0.0000 0.3063 0.5000; neighbours 4 O at 1.87–2.05 Å
Co ×2 at 0.0000 0.3337 0.0000; neighbours 4 O at 1.93–1.98 Å
Co ×2 at 0.0000 0.6744 0.5000; neighbours 4 O at 1.81–1.89 Å
Si ×4 at 0.6738 0.4991 0.2516; neighbours 4 O at 1.60–1.66 Å
O ×4 at 0.9629 0.1713 0.7503; neighbours 1 Si at 1.63 Å, 2 Li at 1.87–2.05 Å, 1 Co at 1.98 Å
O ×4 at 0.7873 0.4820 0.0365; neighbours 1 Si at 1.60 Å, 1 Li at 1.88 Å, 1 Co at 1.93 Å
O ×4 at 0.8082 0.5060 0.4710; neighbours 1 Si at 1.66 Å, 1 Co at 1.89 Å, 2 Li at 2.04 Å
O ×4 at 0.9646 0.8279 0.7223; neighbours 1 Si at 1.64 Å, 1 Co at 1.81 Å, 1 Li at 2.04 Å
Volume 169.5 Å³ per formula unit, formation energy -3377 kJ/mol

---

### DyZnTl
Space group P6_3mc (No. 186), 6 atoms in the conventional cell
Cell: a = 4.622 Å, c = 7.257 Å
Dy ×2 at 0.0000 0.0000 0.4933; neighbours 6 Zn at 3.04–3.43 Å, 6 Tl at 3.12–3.34 Å, 8 Dy at 3.63–4.62 Å
Tl ×2 at 0.3333 0.6667 0.7154; neighbours 4 Zn at 2.72–3.08 Å, 6 Dy at 3.12–3.34 Å
Zn ×2 at 0.3333 0.6667 0.2913; neighbours 4 Tl at 2.72–3.08 Å, 6 Dy at 3.04–3.43 Å
Volume 67.1 Å³ per formula unit, formation energy -144 kJ/mol
Same arrangement of atoms: HoCuGe, DyAuSn, HfCuGa, GdZnTl


## Relaxed crystal structures (±1.2 kcal/mol per atom)

### SrEu3
Space group I4/mmm (No. 139), 8 atoms in the conventional cell
Cell: a = 5.835 Å, c = 11.703 Å
Sr ×2 at 0.0000 0.0000 0.0000; neighbours 12 Eu at 4.13 Å
Eu ×4 at 0.0000 0.5000 0.2500; neighbours 8 Eu at 4.13 Å, 4 Sr at 4.13 Å
Eu ×2 at 0.5000 0.5000 0.0000; neighbours 4 Sr at 4.13 Å, 8 Eu at 4.13 Å
Volume 199.2 Å³ per formula unit, formation energy 1 kcal/mol

### MgCu4TiS4
Space group I-4 (No. 82), 20 atoms in the conventional cell
Cell: a = 5.612 Å, c = 11.050 Å
Mg ×2 at 0.5000 0.0000 0.7500; neighbours 4 S at 2.41 Å
Ti ×2 at 0.0000 0.0000 0.0000; neighbours 4 S at 2.43 Å
Cu ×4 at 0.0000 0.5000 0.5041; neighbours 4 S at 2.39–2.46 Å
Cu ×4 at 0.0000 0.0000 0.7428; neighbours 4 S at 2.36–2.46 Å
S ×8 at 0.2504 0.7480 0.8737; neighbours 4 Cu at 2.36–2.46 Å, 1 Mg at 2.41 Å, 1 Ti at 2.43 Å
Volume 174.0 Å³ per formula unit, formation energy -128 kcal/mol

### Fe2O3
Space group Pna2_1 (No. 33), 40 atoms in the conventional cell
Cell: a = 5.087 Å, b = 8.744 Å, c = 9.389 Å
Fe ×4 at 0.1891 0.8402 0.8716; neighbours 6 O at 1.91–2.05 Å
Fe ×4 at 0.1820 0.1508 0.0618; neighbours 4 O at 1.85–1.88 Å
Fe ×4 at 0.1908 0.1539 0.6462; neighbours 6 O at 1.90–2.34 Å
Fe ×4 at 0.6786 0.0306 0.8590; neighbours 6 O at 1.88–2.33 Å
O ×4 at 0.3423 0.6609 0.7612; neighbours 4 Fe at 1.88–2.08 Å
O ×4 at 0.1524 0.8312 0.2353; neighbours 3 Fe at 1.88–1.94 Å
O ×4 at 0.6547 0.9977 0.2646; neighbours 3 Fe at 1.90–1.93 Å
O ×4 at 0.4816 0.1747 0.4915; neighbours 5 Fe at 2.02–2.34 Å
O ×4 at 0.9741 0.6686 0.5008; neighbours 3 Fe at 1.85–1.96 Å
O ×4 at 0.5197 0.4869 0.4956; neighbours 4 Fe at 1.87–2.07 Å
Volume 52.2 Å³ per formula unit, formation energy -195 kcal/mol

### NaTl3Nb4P2O17
Space group Cc (No. 9), 108 atoms in the conventional cell
Cell: a = 9.843 Å, b = 21.284 Å, c = 7.327 Å, β = 90.07 °
Na ×4 at 0.3694 0.0003 0.0004; neighbours 6 O at 2.41–2.50 Å
Nb ×4 at 0.8162 0.1501 0.4940; neighbours 6 O at 1.83–2.19 Å
Nb ×4 at 0.5887 0.2645 0.2659; neighbours 6 O at 1.84–2.09 Å
Nb ×4 at 0.7957 0.1567 0.9941; neighbours 6 O at 1.88–2.12 Å
Nb ×4 at 0.4994 0.4957 0.5063; neighbours 6 O at 1.85–2.18 Å
Tl ×4 at 0.6707 0.3596 0.7601; neighbours 5 O at 2.75–3.04 Å
Tl ×4 at 0.4821 0.2000 0.7508; neighbours 3 O at 2.67–2.86 Å
Tl ×4 at 0.6629 0.0275 0.7479; neighbours 6 O at 2.68–2.98 Å
P ×4 at 0.0312 0.3843 0.7509; neighbours 4 O at 1.51–1.57 Å
P ×4 at 0.7279 0.4124 0.2478; neighbours 4 O at 1.51–1.55 Å
O ×4 at 0.2316 0.3496 0.2478; neighbours 2 Nb at 1.92–2.04 Å, 2 Tl at 2.67–2.70 Å
O ×4 at 0.4128 0.0708 0.2505; neighbours 1 P at 1.51 Å, 2 Na at 2.41 Å, 1 Tl at 2.81 Å
O ×4 at 0.1639 0.0606 0.5732; neighbours 1 P at 1.54 Å, 1 Nb at 2.18 Å, 1 Na at 2.46 Å, 1 Tl at 2.86 Å
O ×4 at 0.3757 0.4362 0.0448; neighbours 2 Nb at 1.91–1.96 Å, 1 Tl at 2.68 Å
O ×4 at 0.2000 0.2718 0.9381; neighbours 2 Nb at 1.84–2.06 Å
O ×4 at 0.3717 0.4346 0.4559; neighbours 2 Nb at 1.85–2.10 Å, 1 Tl at 2.68 Å
O ×4 at 0.0285 0.0291 0.2506; neighbours 2 Nb at 1.89–2.02 Å, 1 Tl at 2.75 Å
O ×4 at 0.1217 0.3932 0.9206; neighbours 1 P at 1.54 Å, 1 Nb at 2.19 Å, 1 Tl at 2.96 Å
O ×4 at 0.1974 0.2711 0.5579; neighbours 2 Nb at 1.88–2.01 Å
O ×4 at 0.1611 0.0621 0.9236; neighbours 1 P at 1.55 Å, 1 Nb at 2.10 Å, 1 Na at 2.50 Å, 1 Tl at 2.98 Å
O ×4 at 0.8624 0.1460 0.2463; neighbours 2 Nb at 1.87–1.97 Å, 1 Tl at 3.04 Å
O ×4 at 0.9637 0.1970 0.9328; neighbours 2 Nb at 1.92 Å
O ×4 at 0.3786 0.0745 0.7519; neighbours 1 P at 1.51 Å, 2 Na at 2.41–2.44 Å, 2 Tl at 2.86–2.97 Å
O ×4 at 0.2052 0.1596 0.7464; neighbours 1 P at 1.55 Å, 1 Nb at 1.99 Å, 1 Tl at 2.86 Å
O ×4 at 0.4780 0.1851 0.2493; neighbours 1 P at 1.57 Å, 1 Nb at 2.01 Å
O ×4 at 0.4646 0.3043 0.0650; neighbours 2 Nb at 1.83–2.09 Å
O ×4 at 0.1195 0.3929 0.5773; neighbours 1 P at 1.55 Å, 1 Nb at 2.12 Å, 1 Tl at 2.98 Å
Volume 383.8 Å³ per formula unit, formation energy -1541 kcal/mol


## Relaxed crystal structure (±3 kJ/mol per atom)

### SrEu2Fe2O7
Space group Cmcm (No. 63), 48 atoms in the conventional cell
Cell: a = 19.750 Å, b = 5.544 Å, c = 5.413 Å
Sr ×4; neighbours 12 O at 2.54–3.09 Å
Eu ×8; neighbours 8 O at 2.22–2.77 Å
Fe ×8; neighbours 6 O at 1.94–2.24 Å
O ×4; neighbours 2 Fe at 1.94 Å, 4 Sr at 2.54–3.01 Å
O ×8; neighbours 2 Fe at 1.96 Å, 2 Eu at 2.38 Å, 2 Sr at 3.09 Å
O ×8; neighbours 2 Fe at 1.97 Å, 2 Eu at 2.52 Å, 2 Sr at 2.66 Å
O ×8; neighbours 4 Eu at 2.22–2.77 Å, 1 Fe at 2.24 Å
Volume 148.2 Å³ per formula unit, formation energy -3162 kJ/mol


## Crystal structures of Sr3Eu (±3 kJ/mol)

a) I4/mmm, 213.5 Å³ per formula unit, energy above the lowest 0.0 kJ/mol; a = 5.980 Å, c = 11.940 Å
   Sr (0.000, 0.500, 0.250): 8 Sr at 4.22 Å, 4 Eu at 4.22 Å
   Sr (0.000, 0.000, 0.500): 8 Sr at 4.22 Å, 4 Eu at 4.23 Å
   Eu (0.000, 0.000, 0.000): 12 Sr at 4.22 Å
b) Fm-3m, 210.0 Å³ per formula unit, energy above the lowest 2.1 kJ/mol; a = 9.435 Å
   Sr (0.750, 0.750, 0.750): 4 Eu at 4.09 Å, 10 Sr at 4.09–4.72 Å
   Sr (0.000, 0.000, 0.000): 8 Sr at 4.09 Å, 6 Eu at 4.72 Å
   Eu (0.000, 0.000, 0.500): 14 Sr at 4.09–4.72 Å
c) P6_3/mmc, 214.8 Å³ per formula unit, energy above the lowest 1.5 kJ/mol; a = 8.457 Å, c = 6.935 Å
   Sr (0.336, 0.168, 0.750): 8 Sr at 4.20–4.26 Å, 4 Eu at 4.23 Å
   Eu (0.667, 0.333, 0.250): 12 Sr at 4.23 Å
d) Pm-3m, 213.6 Å³ per formula unit, energy above the lowest 0.0 kJ/mol; a = 5.977 Å
   Sr (0.000, 0.500, 0.500): 8 Sr at 4.23 Å, 4 Eu at 4.23 Å
   Eu (0.000, 0.000, 0.000): 12 Sr at 4.23 Å


## Crystal structures of SrEu2Fe2O7 (±1.9 kcal/mol)

a) Cmcm, 148.2 Å³ per formula unit, energy above the lowest 1.4 kcal/mol; a = 19.750 Å, b = 5.544 Å, c = 5.413 Å
   Sr (0.500, 0.265, 0.750): 12 O at 2.54–3.09 Å
   Eu (0.817, 0.774, 0.750): 8 O at 2.22–2.77 Å
   Fe (0.597, 0.758, 0.750): 6 O at 1.94–2.24 Å
   O (0.000, 0.307, 0.750): 2 Fe at 1.94 Å, 4 Sr at 2.54–3.01 Å
   O (0.620, 0.000, 0.500): 2 Fe at 1.96 Å, 2 Eu at 2.38 Å, 2 Sr at 3.09 Å
   O (0.905, 0.000, 0.500): 2 Fe at 1.97 Å, 2 Eu at 2.52 Å, 2 Sr at 2.66 Å
   O (0.708, 0.678, 0.750): 4 Eu at 2.22–2.77 Å, 1 Fe at 2.24 Å
b) P4_2/mnm, 148.5 Å³ per formula unit, energy above the lowest 0.0 kcal/mol; a = 5.497 Å, c = 19.666 Å
   Sr (0.759, 0.759, 0.000): 12 O at 2.58–3.18 Å
   Eu (0.772, 0.772, 0.817): 9 O at 2.22–3.23 Å
   Fe (0.757, 0.757, 0.598): 6 O at 1.94–2.24 Å
   O (0.709, 0.291, 0.000): 2 Fe at 1.94 Å, 4 Sr at 2.59–2.93 Å
   O (0.000, 0.000, 0.625): 2 Fe at 1.96 Å, 2 Eu at 2.40 Å, 2 Sr at 3.18 Å
   O (0.000, 0.000, 0.909): 2 Fe at 2.00 Å, 2 Eu at 2.53 Å, 2 Sr at 2.58 Å
   O (0.694, 0.694, 0.709): 5 Eu at 2.22–3.23 Å, 1 Fe at 2.24 Å
   O (0.000, 0.500, 0.392): 2 Fe at 1.95 Å, 2 Eu at 2.45 Å, 2 Sr at 2.87 Å


## Crystal structures of SrCo2EuO6 (±1.5 kcal/mol)

1) Pm, 106.4 Å³ per formula unit, relative energy 0.0 kcal/mol
   Sr: 12 O at 2.42–3.14 Å
   Eu: 12 O at 2.31–3.22 Å
   Co: 6 O at 1.88–1.94 Å
   O: 2 Co at 1.88–1.94 Å, 1 to 3 Eu at 2.31–3.22 Å, 1 to 3 Sr at 2.42–3.14 Å

2) P4/mmm, 106.6 Å³ per formula unit, relative energy 4.8 kcal/mol
   Sr: 12 O at 2.68–2.76 Å
   Eu: 12 O at 2.56–2.68 Å
   Co: 6 O at 1.85–1.90 Å
   O: 2 Co at 1.85–1.90 Å, 0 to 4 Eu at 2.56–2.68 Å, 0 to 4 Sr at 2.68–2.76 Å


## Relaxed crystal structure (±1.2 kcal/mol per atom)

### SrEu3
Space group Pm-3m (No. 221), 4 atoms in the conventional cell
Cell: a = 5.841 Å
Sr ×1 at 0.0000 0.0000 0.0000; neighbours 12 Eu at 4.13 Å
Eu ×3 at 0.0000 0.5000 0.5000; neighbours 8 Eu at 4.13 Å, 4 Sr at 4.13 Å
Volume 199.2 Å³ per formula unit, formation energy 1 kcal/mol
Same arrangement of atoms: Rb3Zr, MoPb3, Mg3Hf, LiMg3